## Crystal structures (calculated, ±0.9 kcal/mol per atom)

### KCuS3
Space group P1 (No. 1), 5 atoms in the conventional cell
Cell: a = 3.793 Å, b = 4.304 Å, c = 7.196 Å, α = 89.69 °, β = 84.28 °, γ = 87.27 °
K ×1; neighbours 8 S at 3.10–3.63 Å
Cu ×1; neighbours 4 S at 2.29 Å
S ×1; neighbours 2 Cu at 2.29 Å, 4 K at 3.10–3.31 Å
S ×1; neighbours 2 S at 1.97–2.51 Å, 1 Cu at 2.30 Å, 2 K at 3.24–3.42 Å
S ×1; neighbours 2 S at 1.97–2.51 Å, 1 Cu at 2.30 Å, 2 K at 3.39–3.63 Å
Volume 116.8 Å³ per formula unit, formation energy -46 kcal/mol

### KCu2SbS3
Space group P-1 (No. 2), 28 atoms in the conventional cell
Cell: a = 6.353 Å, b = 9.015 Å, c = 10.421 Å, α = 90.57 °, β = 91.25 °, γ = 91.52 °
K ×2; neighbours 8 S at 3.14–3.87 Å
K ×2; neighbours 8 S at 3.16–3.70 Å
Cu ×2; neighbours 3 S at 2.31 Å
Cu ×2; neighbours 3 S at 2.28–2.35 Å, 1 Sb at 2.68 Å
Cu ×2; neighbours 4 S at 2.33–2.39 Å
Cu ×2; neighbours 4 S at 2.32–2.48 Å
Sb ×2; neighbours 3 S at 2.45 Å, 1 Cu at 2.68 Å
Sb ×2; neighbours 3 S at 2.43–2.47 Å
S ×2; neighbours 2 Cu at 2.32–2.36 Å, 1 Sb at 2.47 Å, 4 K at 3.29–3.70 Å
S ×2; neighbours 3 Cu at 2.28–2.48 Å, 1 Sb at 2.46 Å, 1 K at 3.16 Å
S ×2; neighbours 3 Cu at 2.35–2.39 Å, 1 Sb at 2.43 Å, 1 K at 3.18 Å
S ×2; neighbours 2 Cu at 2.29–2.33 Å, 1 Sb at 2.46 Å, 4 K at 3.14–3.87 Å
S ×2; neighbours 2 Cu at 2.31 Å, 1 Sb at 2.45 Å, 3 K at 3.20–3.30 Å
S ×2; neighbours 2 Cu at 2.31–2.35 Å, 1 Sb at 2.45 Å, 3 K at 3.17–3.32 Å
Volume 149.1 Å³ per formula unit, formation energy -102 kcal/mol

### K2CuSbS3
Space group P2_1/c (No. 14), 28 atoms in the conventional cell
Cell: a = 6.227 Å, b = 17.849 Å, c = 7.473 Å, β = 120.54 °
K ×4; neighbours 6 S at 3.07–3.44 Å
K ×4; neighbours 6 S at 3.11–3.19 Å
Cu ×4; neighbours 3 S at 2.28–2.39 Å, 1 Sb at 2.78 Å
Sb ×4; neighbours 3 S at 2.39–2.48 Å, 1 Cu at 2.78 Å
S ×4; neighbours 1 Sb at 2.39 Å, 5 K at 3.13–3.44 Å
S ×4; neighbours 1 Cu at 2.28 Å, 1 Sb at 2.42 Å, 4 K at 3.07–3.18 Å
S ×4; neighbours 2 Cu at 2.29–2.39 Å, 1 Sb at 2.48 Å, 3 K at 3.12–3.35 Å
Volume 178.9 Å³ per formula unit, formation energy -145 kcal/mol

### KCuSm2S4
Space group Cmcm (No. 63), 32 atoms in the conventional cell
Cell: a = 4.001 Å, b = 13.571 Å, c = 13.765 Å
K ×4; neighbours 8 S at 3.13–3.75 Å
Sm ×8; neighbours 6 S at 2.73–2.84 Å
Cu ×4; neighbours 4 S at 2.34–2.37 Å
S ×4; neighbours 4 Sm at 2.84 Å, 2 K at 3.75 Å
S ×8; neighbours 1 Cu at 2.34 Å, 3 Sm at 2.75–2.79 Å, 2 K at 3.25 Å
S ×4; neighbours 2 Cu at 2.37 Å, 2 Sm at 2.73 Å, 2 K at 3.13 Å
Volume 186.9 Å³ per formula unit, formation energy -351 kcal/mol

### KCuTb2S4
Space group Cmcm (No. 63), 32 atoms in the conventional cell
Cell: a = 3.950 Å, b = 13.385 Å, c = 13.663 Å
K ×4; neighbours 8 S at 3.09–3.72 Å
Tb ×8; neighbours 6 S at 2.71–2.80 Å
Cu ×4; neighbours 4 S at 2.34 Å
S ×4; neighbours 4 Tb at 2.80 Å, 2 K at 3.72 Å
S ×8; neighbours 1 Cu at 2.34 Å, 3 Tb at 2.71–2.74 Å, 2 K at 3.21 Å
S ×4; neighbours 2 Cu at 2.35 Å, 2 Tb at 2.71 Å, 2 K at 3.09 Å
Volume 180.6 Å³ per formula unit, formation energy -354 kcal/mol

### KCuThS3
Space group Cmcm (No. 63), 24 atoms in the conventional cell
Cell: a = 4.059 Å, b = 13.746 Å, c = 10.491 Å
K ×4; neighbours 8 S at 3.18–3.68 Å
Th ×4; neighbours 6 S at 2.77 Å
Cu ×4; neighbours 4 S at 2.33–2.44 Å
S ×8; neighbours 1 Cu at 2.33 Å, 2 Th at 2.77 Å, 3 K at 3.31–3.68 Å
S ×4; neighbours 2 Cu at 2.44 Å, 2 Th at 2.78 Å, 2 K at 3.18 Å
Volume 146.3 Å³ per formula unit, formation energy -233 kcal/mol